# Crystal structures (computed, ±5 kJ/mol per atom)

### LuScZn2
Space group Fm-3m (No. 225), 16 atoms in the conventional cell
Cell: a = 6.817 Å
Lu ×4 at 0.5000 0.0000 0.5000
Sc ×4 at 0.0000 0.0000 0.5000
Zn ×8 at 0.2500 0.7500 0.2500
Volume 79.2 Å³ per formula unit, formation energy -134 kJ/mol

### Mg6VBi
Space group Amm2 (No. 38), 16 atoms in the conventional cell
Cell: a = 5.074 Å, b = 6.368 Å, c = 10.796 Å
Mg ×4 at 0.0000 0.2387 0.0799
Mg ×2 at 0.0000 0.5000 0.8361
Mg ×4 at 0.5000 0.2430 0.9142
Mg ×2 at 0.5000 0.5000 0.6694
V ×2 at 0.0000 0.5000 0.3371
Bi ×2 at 0.5000 0.5000 0.1694
Volume 174.4 Å³ per formula unit, formation energy 72 kJ/mol